Crystal structure (computed, ±0.05 eV/atom)

Yb2HgIn
Space group Fm-3m (No. 225), 16 atoms in the conventional cell
Cell: a = 7.514 Å
Yb ×8 at 0.2500 0.2500 0.7500; neighbours 4 Hg at 3.25 Å, 4 In at 3.25 Å, 6 Yb at 3.76 Å
In ×4 at 0.0000 0.5000 0.0000; neighbours 8 Yb at 3.25 Å
Hg ×4 at 0.0000 0.0000 0.0000; neighbours 8 Yb at 3.25 Å
Volume 106.1 Å³ per formula unit, formation energy −0.583 eV/atom
Same arrangement of atoms: LiPm2Si, Sc2CdAl, La2ZnIn, Eu2HgTl